# Lowest-energy products of mixtures of solids, 0 K (calculated, from a machine-learned potential)

CaF2 + CrF3: no products of lower energy found
K2Se + Cr: no products of lower energy found
MnCl2 + CCl4: no products of lower energy found
VF5 + EuF3: no products of lower energy found

* * *

# Crystal structures (±0.05 eV per atom)

### CaFe8O8F8
Space group P1 (No. 1), 25 atoms in the conventional cell
Cell: a = 4.664 Å, b = 4.738 Å, c = 13.271 Å, α = 89.67 °, β = 84.01 °, γ = 88.05 °
Ca ×1 at 0.6661 0.9455 0.0014
Fe ×1 at 0.1268 0.4083 0.0537
Fe ×1 at 0.9227 0.9227 0.7153
Fe ×1 at 0.9625 0.0225 0.4921
Fe ×1 at 0.1027 0.9697 0.2641
Fe ×1 at 0.4274 0.5667 0.8333
Fe ×1 at 0.4806 0.4504 0.3865
Fe ×1 at 0.5592 0.4629 0.1662
Fe ×1 at 0.4041 0.4235 0.6115
O ×1 at 0.1222 0.1507 0.6140
O ×1 at 0.2045 0.1644 0.3819
O ×1 at 0.2919 0.1541 0.1449
O ×1 at 0.2247 0.6538 0.7244
O ×1 at 0.3503 0.6590 0.2751
O ×1 at 0.7230 0.4250 0.0298
O ×1 at 0.6520 0.2858 0.4994
O ×1 at 0.7227 0.8057 0.8363
F ×1 at 0.3002 0.2437 0.9128
F ×1 at 0.2224 0.7478 0.9649
F ×1 at 0.2473 0.6676 0.5006
F ×1 at 0.6258 0.2778 0.7286
F ×1 at 0.7532 0.2516 0.2759
F ×1 at 0.7272 0.7669 0.6070
F ×1 at 0.8078 0.7744 0.3852
F ×1 at 0.8728 0.7856 0.1577
Volume 291.5 Å³ per formula unit, formation energy -52.94 eV per formula unit

### EuSiO3
Space group Pm-3m (No. 221), 5 atoms in the conventional cell
Cell: a = 3.643 Å
Eu ×1 at 0.0000 0.0000 0.0000
Si ×1 at 0.5000 0.5000 0.5000
O ×3 at 0.5000 0.5000 0.0000
Volume 48.4 Å³ per formula unit, formation energy -15.62 eV per formula unit
Same arrangement of atoms: YbNbO3, CsHgCl3, CaCoO3, PbCrO3

### CuCl
Space group Fm-3m (No. 225), 8 atoms in the conventional cell
Cell: a = 5.106 Å
Cu ×4 at 0.0000 0.0000 0.0000
Cl ×4 at 0.0000 0.5000 0.0000
Volume 33.3 Å³ per formula unit, formation energy -1.21 eV per formula unit
Same arrangement of atoms: PbSe, TaN, CdN, CaTe

### LiGdSn
Space group P6_3mc (No. 186), 24 atoms in the conventional cell
Cell: a = 9.302 Å, c = 7.411 Å
Li ×6 at 0.1668 0.3335 0.7117
Li ×2 at 0.3333 0.6667 0.3238
Gd ×6 at 0.5123 0.0246 0.5056
Gd ×2 at 0.0000 0.0000 0.5018
Sn ×6 at 0.1667 0.3334 0.2715
Sn ×2 at 0.3333 0.6667 0.7364
Volume 69.4 Å³ per formula unit, formation energy -2.26 eV per formula unit
Same arrangement of atoms: LiSmSn, LiYSn, LiLuSn, LiDySn

### Ho2SeO2
Space group P-3m1 (No. 164), 5 atoms in the conventional cell
Cell: a = 3.799 Å, c = 6.734 Å
Ho ×2 at 0.6667 0.3333 0.2103
Se ×1 at 0.0000 0.0000 0.5000
O ×2 at 0.6667 0.3333 0.8740
Volume 84.2 Å³ per formula unit, formation energy -17.23 eV per formula unit
Same arrangement of atoms: Er2TeO2, Mn2N2Se, U2AsN2, Th2N2S

### Dy7Ru2C11
Space group Cmcm (No. 63), 80 atoms in the conventional cell
Cell: a = 3.404 Å, b = 16.433 Å, c = 19.857 Å
Dy ×4 at 0.0000 0.3962 0.2500
Dy ×8 at 0.5000 0.2785 0.6551
Dy ×8 at 0.5000 0.3396 0.0188
Dy ×8 at 0.0000 0.0222 0.1280
Ru ×4 at 0.5000 0.0803 0.2500
Ru ×4 at 0.0000 0.5000 0.0000
C ×4 at 0.5000 0.2777 0.2500
C ×4 at 0.5000 0.4999 0.2500
C ×8 at 0.5000 0.0742 0.5784
C ×8 at 0.5000 0.1304 0.6242
C ×8 at 0.5000 0.2065 0.0638
C ×4 at 0.5000 0.1970 0.2500
C ×8 at 0.5000 0.1267 0.0836
Volume 277.7 Å³ per formula unit, formation energy -7.47 eV per formula unit

### Na8Mg2La2Si3S3O24
Space group P1 (No. 1), 126 atoms in the conventional cell
Cell: a = 9.139 Å, b = 9.159 Å, c = 21.732 Å, α = 90.69 °, β = 90.24 °, γ = 119.64 °
Na: neighbours 5 to 8 O at 2.14–3.04 Å
La: neighbours 7 to 9 O at 2.24–3.38 Å
Mg: neighbours 5 to 6 O at 1.96–2.33 Å
Si: neighbours 4 O at 1.61–1.67 Å
S: neighbours 4 O at 1.45–1.49 Å
O: neighbours 0 to 1 Si at 1.61–1.67 Å, 0 to 1 Mg at 1.96–2.33 Å, 1 to 4 Na at 2.14–3.04 Å, 0 to 2 La at 2.24–3.38 Å, 0 to 1 S at 1.45–1.49 Å
Volume 527.0 Å³ per formula unit, formation energy -108.14 eV per formula unit

### Ca5Mg5P5O21F4
Space group C2 (No. 5), 320 atoms in the conventional cell
Cell: a = 6.473 Å, b = 8.733 Å, c = 64.098 Å, β = 90.28 °
Ca: neighbours 0 to 1 F at 2.21 Å, 7 to 8 O at 2.24–3.14 Å
Mg: neighbours 1 to 2 F at 1.86 Å, 4 to 5 O at 1.93–2.15 Å
P: neighbours 4 O at 1.53 Å
O: neighbours 0 to 1 P at 1.53 Å, 1 to 2 Mg at 1.93–2.15 Å, 1 to 2 Ca at 2.24–3.14 Å
F: neighbours 2 Mg at 1.86 Å, 1 Ca at 2.21 Å
Volume 453.0 Å³ per formula unit, formation energy -129.89 eV per formula unit

* * *

# CaZF5, Z = Cr, Mo and W, space group P2_1/c (No. 14) (±0.7 kcal/mol per atom)

compound  a (Å)  b (Å)   c (Å)  β (°)  volume per formula unit (Å³)  energy of formation (kcal/mol)
CaCrF5    5.428  10.065  7.476  109.8  96.1                          -568
CaMoF5    5.528  10.568  7.719  109.5  106.3                         -510
CaWF5     5.502  10.771  7.641  109.4  106.8                         -479